## Relaxed crystal structures (computed, ±5 kJ/mol per atom)

LaAgSi2
Space group Cmcm (No. 63), 16 atoms in the conventional cell
Cell: a = 4.296 Å, b = 17.449 Å, c = 4.274 Å
La ×4 at 0.0000 0.4010 0.2500; neighbours 10 Si at 3.14–3.25 Å, 4 Ag at 3.37–3.42 Å, 6 La at 4.06–4.30 Å
Si ×4 at 0.0000 0.0323 0.2500; neighbours 3 Si at 2.33–2.42 Å, 6 La at 3.14–3.25 Å
Si ×4 at 0.0000 0.1662 0.2500; neighbours 1 Si at 2.33 Å, 4 Ag at 2.58–2.60 Å, 4 La at 3.25 Å
Ag ×4 at 0.5000 0.2485 0.2500; neighbours 4 Si at 2.58–2.60 Å, 4 Ag at 3.03 Å, 4 La at 3.37–3.42 Å
Volume 80.1 Å³ per formula unit, formation energy -214 kJ/mol

LaAg2Si2
Space group I4/mmm (No. 139), 10 atoms in the conventional cell
Cell: a = 4.274 Å, c = 10.570 Å
La ×2 at 0.0000 0.0000 0.0000; neighbours 8 Si at 3.24 Å, 8 Ag at 3.40 Å, 4 La at 4.27 Å
Si ×4 at 0.0000 0.0000 0.6107; neighbours 1 Si at 2.34 Å, 4 Ag at 2.60 Å, 4 La at 3.24 Å
Ag ×4 at 0.0000 0.5000 0.7500; neighbours 4 Si at 2.60 Å, 4 Ag at 3.02 Å, 4 La at 3.40 Å
Volume 96.5 Å³ per formula unit, formation energy -222 kJ/mol

La3Ag4Sn4
Space group Immm (No. 71), 22 atoms in the conventional cell
Cell: a = 4.694 Å, b = 7.368 Å, c = 15.555 Å
La ×4 at 0.0000 0.0000 0.8693; neighbours 6 Ag at 3.32–3.42 Å, 8 Sn at 3.34–3.92 Å, 5 La at 4.07–4.69 Å
La ×2 at 0.0000 0.5000 0.0000; neighbours 6 Sn at 3.26–3.36 Å, 8 Ag at 3.80 Å, 6 La at 4.21–4.69 Å
Ag ×8 at 0.5000 0.3080 0.8311; neighbours 4 Sn at 2.76–2.89 Å, 3 Ag at 2.83–3.55 Å, 5 La at 3.32–3.80 Å
Sn ×4 at 0.5000 0.0000 0.7163; neighbours 6 Ag at 2.84–2.89 Å, 5 La at 3.34–3.92 Å
Sn ×4 at 0.5000 0.1924 0.0000; neighbours 2 Ag at 2.76 Å, 1 Sn at 2.84 Å, 6 La at 3.26–3.41 Å
Volume 269.0 Å³ per formula unit, formation energy -718 kJ/mol

LaAgSn
Space group P-3m1 (No. 164), 6 atoms in the conventional cell
Cell: a = 4.868 Å, c = 7.753 Å
La ×2 at 0.0000 0.0000 0.2625; neighbours 6 Ag at 3.32–3.40 Å, 6 Sn at 3.34–3.62 Å, 8 La at 3.68–4.87 Å
Ag ×2 at 0.6667 0.3333 0.4914; neighbours 3 Ag at 2.81 Å, 6 La at 3.32–3.40 Å
Sn ×2 at 0.3333 0.6667 0.9692; neighbours 3 Sn at 2.85 Å, 6 La at 3.34–3.62 Å
Volume 79.6 Å³ per formula unit, formation energy -127 kJ/mol

SrLaAg2
Space group Fm-3m (No. 225), 16 atoms in the conventional cell
Cell: a = 7.635 Å
Sr ×4 at 0.5000 0.0000 0.0000; neighbours 8 Ag at 3.31 Å, 6 La at 3.82 Å
La ×4 at 0.0000 0.0000 0.0000; neighbours 8 Ag at 3.31 Å, 6 Sr at 3.82 Å
Ag ×8 at 0.2500 0.7500 0.2500; neighbours 4 Sr at 3.31 Å, 4 La at 3.31 Å
Volume 111.3 Å³ per formula unit, formation energy -75 kJ/mol

LaAg2Tl
Space group Fm-3m (No. 225), 16 atoms in the conventional cell
Cell: a = 7.157 Å
La ×4 at 0.0000 0.5000 0.0000; neighbours 8 Ag at 3.10 Å, 6 Tl at 3.58 Å, 12 La at 5.06 Å
Tl ×4 at 0.0000 0.0000 0.0000; neighbours 8 Ag at 3.10 Å, 6 La at 3.58 Å
Ag ×8 at 0.2500 0.7500 0.7500; neighbours 4 La at 3.10 Å, 4 Tl at 3.10 Å, 6 Ag at 3.58 Å
Volume 91.6 Å³ per formula unit, formation energy -119 kJ/mol